Median bond lengths in relaxed crystals (calculated)

| bond | neighbours | average length, median (Å) | average length, middle 80% (Å) | crystals | example |
| --- | --- | --- | --- | --- | --- |
| C–N | 1 | 1.18 | 1.17–1.19 | 91 | NaH4CNO2 |
| C–N | 2 | 1.23 | 1.22–1.24 | 308 | Ba6Si6CN14 |
| C–N | 3 | 1.34 | 1.33–1.36 | 317 | NpH28C12N12O18 |
| C–N | 4 | 1.47 | 1.46–1.56 | 12 | Ca5C2N6 |

Relaxed crystal structures (±0.05 eV/atom)

Li2C3N6SO7
Space group C2/c (No. 15), 76 atoms in the conventional cell
Cell: a = 12.848 Å, b = 9.656 Å, c = 9.025 Å, β = 111.65 °
Li ×8; neighbours 4 O at 1.84–2.20 Å
C ×8; neighbours 1 O at 1.19 Å, 2 N at 1.37 Å
C ×4; neighbours 1 O at 1.20 Å, 2 N at 1.37 Å
S ×4; neighbours 4 O at 1.47 Å
N ×8; neighbours 1 N at 1.31 Å, 1 C at 1.37 Å
N ×8; neighbours 1 N at 1.31 Å, 1 C at 1.37 Å
N ×8; neighbours 1 N at 1.32 Å, 1 C at 1.37 Å
O ×8; neighbours 1 S at 1.47 Å, 1 Li at 1.85 Å
O ×8; neighbours 1 S at 1.48 Å, 1 Li at 1.84 Å
O ×8; neighbours 1 C at 1.19 Å, 1 Li at 2.09 Å
O ×4; neighbours 1 C at 1.20 Å, 2 Li at 2.20 Å
Volume 260.2 Å³ per formula unit, formation energy -0.372 eV/atom

NbMn2P12
Space group C2/c (No. 15), 60 atoms in the conventional cell
Cell: a = 16.044 Å, b = 5.766 Å, c = 10.615 Å, β = 115.63 °
Mn ×8; neighbours 6 P at 2.20–2.32 Å, 1 Mn at 2.84 Å
Nb ×4; neighbours 8 P at 2.55–2.68 Å
P ×8; neighbours 3 P at 2.19–2.22 Å, 1 Mn at 2.22 Å
P ×8; neighbours 3 P at 2.20–2.29 Å, 1 Nb at 2.55 Å
P ×8; neighbours 2 P at 2.20 Å, 1 Mn at 2.30 Å, 1 Nb at 2.64 Å
P ×8; neighbours 2 P at 2.25–2.28 Å, 1 Mn at 2.32 Å, 1 Nb at 2.66 Å
P ×8; neighbours 2 P at 2.22–2.29 Å, 1 Mn at 2.28 Å, 1 Nb at 2.68 Å
P ×8; neighbours 2 Mn at 2.20–2.22 Å, 2 P at 2.20 Å
Volume 221.3 Å³ per formula unit, formation energy -0.432 eV/atom

K3HSe2O8
Space group Cc (No. 9), 56 atoms in the conventional cell
Cell: a = 14.738 Å, b = 5.841 Å, c = 10.036 Å, β = 103.62 °
K ×4; neighbours 10 O at 2.66–3.23 Å
K ×4; neighbours 10 O at 2.74–3.15 Å
K ×4; neighbours 10 O at 2.72–3.12 Å
H ×4; neighbours 1 O at 1.03 Å
Se ×4; neighbours 4 O at 1.63–1.66 Å
Se ×4; neighbours 4 O at 1.61–1.73 Å
O ×4; neighbours 1 Se at 1.63 Å, 4 K at 2.66–3.12 Å
O ×4; neighbours 1 Se at 1.61 Å, 4 K at 2.70–3.15 Å
O ×4; neighbours 1 Se at 1.63 Å, 4 K at 2.74–3.07 Å
O ×4; neighbours 1 Se at 1.62 Å, 4 K at 2.75–3.05 Å
O ×4; neighbours 1 Se at 1.63 Å, 4 K at 2.72–3.03 Å
O ×4; neighbours 1 Se at 1.62 Å, 4 K at 2.74–3.04 Å
O ×4; neighbours 1 Se at 1.66 Å, 3 K at 2.87–3.18 Å
O ×4; neighbours 1 H at 1.03 Å, 1 Se at 1.73 Å, 3 K at 2.85–3.23 Å
Volume 209.9 Å³ per formula unit, formation energy -1.478 eV/atom

Ba2SrI6
Space group I4/mmm (No. 139), 18 atoms in the conventional cell
Cell: a = 5.722 Å, c = 24.353 Å
Ba ×4; neighbours 8 I at 3.53 Å
Sr ×2; neighbours 8 I at 3.47 Å
I ×8; neighbours 2 Sr at 3.47 Å, 2 Ba at 3.53 Å
I ×4; neighbours 4 Ba at 3.53 Å
Volume 398.7 Å³ per formula unit, formation energy -2.027 eV/atom
Same arrangement of atoms: Ce2ZrO6, CeU2O6, CePr2O6

Crystal structures of CN2O (±0.6 kcal/mol)

1) P1, 56.7 Å³ per formula unit, energy above the lowest 29.2 kcal/mol; a = 4.290 Å, b = 4.519 Å, c = 5.849 Å, α = 89.8 °, β = 89.6 °, γ = 89.9 °
   C: 1 O at 1.19 Å, 2 N at 1.37 Å
   N: 1 N at 1.31 Å, 1 C at 1.37 Å
   O: 1 C at 1.19 Å

2) P1, 72.7 Å³ per formula unit, energy above the lowest 0.0 kcal/mol; a = 3.715 Å, b = 6.373 Å, c = 12.457 Å, α = 89.9 °, β = 89.8 °, γ = 80.2 °
   C: 1 O at 1.17 Å, 1 N at 1.23 Å
   N: 0 to 1 N at 1.10 Å, 0 to 1 C at 1.23 Å
   O: 1 C at 1.17 Å

Relaxed crystal structures (±0.05 eV per atom)

SrCN2
Space group Pnma (No. 62), 16 atoms in the conventional cell
Cell: a = 12.406 Å, b = 3.950 Å, c = 5.365 Å
Sr ×4 at 0.6308 0.7500 0.3880; neighbours 6 N at 2.60–2.65 Å
C ×4 at 0.6231 0.2500 0.8874; neighbours 2 N at 1.23 Å
N ×4 at 0.4239 0.7500 0.3146; neighbours 1 C at 1.23 Å, 3 Sr at 2.60–2.63 Å
N ×4 at 0.3265 0.7500 0.9144; neighbours 1 C at 1.23 Å, 3 Sr at 2.61–2.65 Å
Volume 65.7 Å³ per formula unit, formation energy -3.58 eV per formula unit

Ta2CN
Space group P4/mmm (No. 123), 4 atoms in the conventional cell
Cell: a = 3.123 Å, c = 4.418 Å
Ta ×1 at 0.0000 0.0000 0.0000; neighbours 4 N at 2.21 Å, 2 C at 2.21 Å
Ta ×1 at 0.5000 0.5000 0.5000; neighbours 4 C at 2.21 Å, 2 N at 2.21 Å
C ×1 at 0.0000 0.0000 0.5000; neighbours 6 Ta at 2.21 Å
N ×1 at 0.5000 0.5000 0.0000; neighbours 6 Ta at 2.21 Å
Volume 43.1 Å³ per formula unit, formation energy -3.39 eV per formula unit
Same arrangement of atoms: LiErS2, LiTiO2, CuGaTe2, BaEuS2